## Relaxed crystal structure (computed, from a machine-learned potential, ±0.03 eV per atom)

### Cu2GeSe3
Space group Cc (No. 9), 24 atoms in the conventional cell
Cell: a = 6.735 Å, b = 11.818 Å, c = 6.749 Å, β = 108.55 °
Cu ×4 at 0.4005 0.5866 0.9897
Cu ×4 at 0.9131 0.7458 0.9953
Ge ×4 at 0.4277 0.9136 0.0141
Se ×4 at 0.7923 0.9154 0.1151
Se ×4 at 0.2879 0.7536 0.1227
Se ×4 at 0.2847 0.9187 0.6298
Volume 127.3 Å³ per formula unit, formation energy -2.14 eV per formula unit